Crystal structures (calculated, machine-learned potential, ±0.7 kcal/mol per atom)

### Li9V14O35
Space group P1 (No. 1), 116 atoms in the conventional cell
Cell: a = 4.715 Å, b = 14.799 Å, c = 20.328 Å, α = 71.89 °, β = 89.97 °, γ = 89.98 °
Li: neighbours 4 to 6 O at 1.99–2.48 Å
V: neighbours 4 to 5 O at 1.60–2.01 Å, 0 to 1 V at 2.87 Å
O: neighbours 1 to 3 V at 1.60–2.01 Å, 0 to 2 Li at 1.99–2.48 Å
Volume 674.1 Å³ per formula unit, formation energy -3299 kcal/mol

### LiV2O5
Space group Pnma (No. 62), 32 atoms in the conventional cell
Cell: a = 7.617 Å, b = 6.567 Å, c = 7.463 Å
Li ×4 at 0.5000 0.0000 0.0000; neighbours 6 O at 1.99–2.25 Å
V ×4 at 0.6717 0.2500 0.7308; neighbours 6 O at 1.63–2.40 Å
V ×4 at 0.6253 0.7500 0.6309; neighbours 4 O at 1.68–1.73 Å
O ×4 at 0.5513 0.2500 0.5032; neighbours 2 V at 1.68–1.93 Å
O ×4 at 0.6254 0.7500 0.1610; neighbours 2 V at 1.63–2.40 Å, 2 Li at 2.25 Å
O ×8 at 0.6207 0.5379 0.7660; neighbours 2 V at 1.72–1.95 Å, 1 Li at 1.99 Å
O ×4 at 0.6891 0.2500 0.9985; neighbours 2 V at 1.73–2.00 Å, 2 Li at 2.18 Å
Volume 93.3 Å³ per formula unit, formation energy -457 kcal/mol

### Li4V3O8
Space group P1 (No. 1), 15 atoms in the conventional cell
Cell: a = 5.721 Å, b = 5.724 Å, c = 5.772 Å, α = 90.37 °, β = 119.19 °, γ = 119.87 °
Li ×1 at 0.9968 0.0045 0.9979; neighbours 6 O at 1.95–2.06 Å
Li ×1 at 0.4678 0.4917 0.4883; neighbours 6 O at 1.99–2.25 Å
Li ×1 at 0.0032 0.0079 0.5136; neighbours 6 O at 2.00–2.25 Å
Li ×1 at 0.4603 0.9612 0.4980; neighbours 6 O at 2.00–2.42 Å
V ×1 at 0.5342 0.0308 0.0311; neighbours 6 O at 1.75–2.14 Å, 1 V at 2.85 Å
V ×1 at 0.9995 0.4995 0.9654; neighbours 6 O at 1.73–2.10 Å, 1 V at 2.85 Å
V ×1 at 0.5259 0.5234 0.0020; neighbours 6 O at 1.77–2.11 Å, 2 V at 2.85 Å
O ×1 at 0.4932 0.7459 0.2341; neighbours 3 V at 1.98–2.03 Å, 3 Li at 2.08–2.09 Å
O ×1 at 0.9567 0.7213 0.2177; neighbours 2 V at 1.77–2.10 Å, 3 Li at 2.06–2.18 Å
O ×1 at 0.4853 0.2239 0.2177; neighbours 2 V at 1.75–2.11 Å, 3 Li at 2.01–2.25 Å
O ×1 at 0.5160 0.2539 0.7630; neighbours 3 V at 1.99–2.02 Å, 3 Li at 2.05–2.10 Å
O ×1 at 0.9847 0.2600 0.2155; neighbours 2 V at 1.85–2.00 Å, 3 Li at 1.97–2.25 Å
O ×1 at 0.0524 0.2718 0.7886; neighbours 2 V at 1.87–1.94 Å, 3 Li at 1.95–2.42 Å
O ×1 at 0.5111 0.7655 0.7862; neighbours 2 V at 1.87–1.98 Å, 3 Li at 1.99–2.15 Å
O ×1 at 0.0128 0.7388 0.7810; neighbours 2 V at 1.73–2.14 Å, 3 Li at 2.03–2.24 Å
Volume 135.1 Å³ per formula unit, formation energy -840 kcal/mol


LiV6O15 polymorphs (±3 kcal/mol)

A) P2_1/c, 258.9 Å³ per formula unit, energy above the lowest 0.0 kcal/mol; a = 10.051 Å, b = 7.186 Å, c = 15.419 Å, β = 111.6 °
   Li: 5 O at 1.95–2.31 Å
   V: 6 O at 1.58–2.68 Å
   O: 1 to 4 V at 1.58–2.68 Å, 0 to 1 Li at 1.95–2.31 Å

B) Cm, 264.9 Å³ per formula unit, energy above the lowest 17.7 kcal/mol; a = 15.508 Å, b = 3.634 Å, c = 10.036 Å, β = 110.5 °
   Li: 5 O at 1.94–2.06 Å
   V: 6 O at 1.57–2.67 Å
   O: 1 to 4 V at 1.57–2.67 Å, 0 to 2 Li at 1.94–2.06 Å

C) P1, 258.2 Å³ per formula unit, energy above the lowest 2.1 kcal/mol; a = 3.611 Å, b = 7.729 Å, c = 9.973 Å, α = 107.2 °, β = 90.4 °, γ = 103.0 °
   Li: 4 O at 1.94–2.19 Å
   V: 5 to 6 O at 1.58–2.68 Å
   O: 1 to 4 V at 1.58–2.68 Å, 0 to 1 Li at 1.94–2.19 Å

D) Cm, 261.9 Å³ per formula unit, energy above the lowest 3.8 kcal/mol; a = 15.192 Å, b = 3.602 Å, c = 10.067 Å, β = 108.1 °
   Li: 4 O at 1.87–2.07 Å
   V: 5 to 6 O at 1.57–2.58 Å
   O: 1 to 4 V at 1.57–2.58 Å, 0 to 2 Li at 1.87–2.07 Å


Li8VO6 polymorphs (±2 kcal/mol)

A) P-1, 119.9 Å³ per formula unit, relative energy 0.3 kcal/mol
   Li: 4 to 6 O at 1.85–2.41 Å
   V: 6 O at 1.90–2.02 Å
   O: 6 Li at 1.85–2.41 Å, 1 V at 1.90–2.02 Å

B) P-1, 119.9 Å³ per formula unit, relative energy 0.0 kcal/mol
   Li: 4 to 6 O at 1.86–2.42 Å
   V: 6 O at 1.89–2.02 Å
   O: 6 Li at 1.86–2.42 Å, 1 V at 1.89–2.02 Å


LiV3O6 polymorphs (±1.5 kcal/mol)

a) C2, 96.2 Å³ per formula unit, relative energy 5.0 kcal/mol
   Li: 6 O at 1.99–2.04 Å
   V: 6 O at 1.82–2.09 Å, 0 to 1 V at 2.50 Å
   O: 3 V at 1.82–2.09 Å, 1 Li at 1.99–2.04 Å

b) P1, 105.7 Å³ per formula unit, relative energy 21.7 kcal/mol
   Li: 6 O at 2.10–2.31 Å
   V: 6 O at 1.83–2.06 Å, 1 to 3 V at 2.81–2.86 Å
   O: 3 V at 1.83–2.06 Å, 1 Li at 2.10–2.31 Å

c) P1, 96.6 Å³ per formula unit, relative energy 0.0 kcal/mol
   Li: 6 O at 1.97–2.34 Å
   V: 6 O at 1.76–2.14 Å, 1 to 2 V at 2.76–2.79 Å
   O: 3 V at 1.76–2.14 Å, 1 Li at 1.97–2.34 Å


Li2V5O10 polymorphs (±11 kJ/mol)

a) P-1, 177.8 Å³ per formula unit, energy above the lowest 0.0 kJ/mol
   Li: 5 O at 1.93–2.48 Å
   V: 6 O at 1.70–2.27 Å, 0 to 1 V at 2.80–2.87 Å
   O: 2 to 4 V at 1.70–2.27 Å, 0 to 2 Li at 1.93–2.48 Å

b) P1, 177.8 Å³ per formula unit, energy above the lowest 4.4 kJ/mol
   Li: 5 O at 1.91–2.44 Å
   V: 6 O at 1.71–2.18 Å, 1 to 2 V at 2.80–2.87 Å
   O: 2 to 4 V at 1.71–2.18 Å, 0 to 2 Li at 1.91–2.44 Å

c) P-1, 178.0 Å³ per formula unit, energy above the lowest 1.3 kJ/mol
   Li: 4 to 5 O at 1.93–2.31 Å
   V: 6 O at 1.69–2.26 Å, 0 to 1 V at 2.80 Å
   O: 2 to 4 V at 1.69–2.26 Å, 0 to 2 Li at 1.93–2.31 Å

d) P-1, 177.9 Å³ per formula unit, energy above the lowest 5.5 kJ/mol
   Li: 4 to 5 O at 1.93–2.28 Å
   V: 6 O at 1.72–2.20 Å, 1 to 2 V at 2.78–2.87 Å
   O: 2 to 4 V at 1.72–2.20 Å, 0 to 2 Li at 1.93–2.28 Å

e) P-1, 178.1 Å³ per formula unit, energy above the lowest 2.4 kJ/mol
   Li: 5 O at 1.91–2.44 Å
   V: 6 O at 1.69–2.24 Å, 0 to 1 V at 2.80 Å
   O: 2 to 4 V at 1.69–2.24 Å, 0 to 2 Li at 1.91–2.44 Å


Li2V3O6 polymorphs (±7 meV/atom)

a) C2/m, 104.7 Å³ per formula unit, energy above the lowest 0 meV/atom
   Li: 6 O at 2.03–2.20 Å
   V: 6 O at 1.95–1.97 Å, 4 V at 2.87 Å
   V: 6 O at 1.96–2.03 Å, 2 V at 2.87 Å
   O: 3 V at 1.97–2.03 Å, 3 Li at 2.18 Å
   O: 3 V at 1.95 Å, 1 Li at 2.03 Å
   O: 3 V at 1.99 Å, 2 Li at 2.07 Å

b) C2/m, 104.6 Å³ per formula unit, energy above the lowest 2 meV/atom
   Li: 6 O at 2.12 Å
   V: 6 O at 1.95–2.00 Å, 4 V at 2.86 Å
   V: 6 O at 1.97–1.99 Å, 3 V at 2.79–2.86 Å
   O: 3 V at 1.95–1.98 Å, 2 Li at 2.14 Å
   O: 3 V at 1.97–2.00 Å, 2 Li at 2.12 Å


Crystal structures (±3 kJ/mol per atom)

Li2V5O10
Space group P-1 (No. 2), 34 atoms in the conventional cell
Cell: a = 6.311 Å, b = 7.844 Å, c = 7.960 Å, α = 77.95 °, β = 67.72 °, γ = 89.19 °
Li ×2; neighbours 5 O at 1.94–2.48 Å
Li ×2; neighbours 5 O at 1.93–2.26 Å
V ×2; neighbours 6 O at 1.94–2.05 Å, 1 V at 2.87 Å
V ×2; neighbours 6 O at 1.70–2.27 Å, 1 V at 2.80 Å
V ×2; neighbours 6 O at 1.77–2.12 Å, 1 V at 2.80 Å
V ×2; neighbours 6 O at 1.91–2.10 Å, 1 V at 2.87 Å
V ×2; neighbours 6 O at 1.74–2.11 Å
O ×2; neighbours 4 V at 1.98–2.10 Å, 1 Li at 2.26 Å
O ×2; neighbours 4 V at 1.98–2.11 Å
O ×2; neighbours 2 V at 1.83–1.91 Å, 2 Li at 1.93–1.98 Å
O ×2; neighbours 2 V at 1.85–1.88 Å, 2 Li at 1.94–2.07 Å
O ×2; neighbours 4 V at 1.95–2.07 Å
O ×2; neighbours 4 V at 1.91–2.12 Å
O ×2; neighbours 3 V at 1.91–2.05 Å, 1 Li at 2.04 Å
O ×2; neighbours 3 V at 1.74–2.27 Å, 1 Li at 2.13 Å
O ×2; neighbours 2 V at 1.70–2.08 Å, 2 Li at 1.99–2.48 Å
O ×2; neighbours 2 V at 1.77–1.91 Å, 1 Li at 2.01 Å
Volume 177.8 Å³ per formula unit, formation energy −4050 kJ/mol

LiV6O15
Space group Cm (No. 8), 44 atoms in the conventional cell
Cell: a = 15.508 Å, b = 3.634 Å, c = 10.036 Å, β = 110.50 °
Li ×2; neighbours 5 O at 1.94–2.06 Å
V ×2; neighbours 6 O at 1.59–2.38 Å
V ×2; neighbours 6 O at 1.60–2.23 Å
V ×2; neighbours 6 O at 1.57–2.67 Å
V ×2; neighbours 6 O at 1.57–2.30 Å
V ×2; neighbours 6 O at 1.60–2.30 Å
V ×2; neighbours 6 O at 1.57–2.65 Å
O ×2; neighbours 4 V at 1.88–2.38 Å
O ×2; neighbours 2 V at 1.59–2.67 Å
O ×2; neighbours 3 V at 1.90–1.95 Å
O ×2; neighbours 3 V at 1.89–2.05 Å, 1 Li at 2.06 Å
O ×2; neighbours 3 V at 1.85–2.13 Å
O ×2; neighbours 1 V at 1.57 Å
O ×2; neighbours 1 V at 1.57 Å
O ×2; neighbours 1 V at 1.60 Å, 1 Li at 1.98 Å
O ×2; neighbours 2 V at 1.78–1.98 Å, 2 Li at 1.94 Å
O ×2; neighbours 1 V at 1.57 Å
O ×2; neighbours 3 V at 1.84–1.99 Å
O ×2; neighbours 3 V at 1.90–2.01 Å, 1 Li at 2.04 Å
O ×2; neighbours 3 V at 1.90–1.97 Å
O ×2; neighbours 2 V at 1.60–2.65 Å
O ×2; neighbours 4 V at 1.89–2.30 Å
Volume 264.9 Å³ per formula unit, formation energy −4984 kJ/mol

Li3V8O11
Space group C2/m (No. 12), 44 atoms in the conventional cell
Cell: a = 9.292 Å, b = 4.162 Å, c = 10.612 Å, β = 105.21 °
Li ×4; neighbours 6 O at 2.05–2.12 Å
Li ×2; neighbours 6 O at 2.08 Å
V ×4; neighbours 6 O at 2.06–2.11 Å
V ×4; neighbours 6 O at 2.05–2.10 Å, 1 V at 2.84 Å
V ×4; neighbours 6 O at 2.08 Å
V ×4; neighbours 6 O at 2.07 Å
O ×4; neighbours 4 V at 2.05–2.08 Å, 2 Li at 2.08 Å
O ×4; neighbours 2 Li at 2.05–2.07 Å, 4 V at 2.06–2.08 Å
O ×4; neighbours 5 V at 2.08–2.10 Å, 1 Li at 2.12 Å
O ×4; neighbours 5 V at 2.08–2.11 Å, 1 Li at 2.09 Å
O ×2; neighbours 4 V at 2.07–2.08 Å, 2 Li at 2.08 Å
O ×4; neighbours 4 V at 2.08 Å, 2 Li at 2.08–2.10 Å
Volume 198.0 Å³ per formula unit, formation energy −4966 kJ/mol

LiV2O5
Space group Cmc2_1 (No. 36), 32 atoms in the conventional cell
Cell: a = 3.616 Å, b = 9.833 Å, c = 11.159 Å
Li ×4; neighbours 6 O at 1.97–2.43 Å
V ×4; neighbours 5 O at 1.60–1.96 Å
V ×4; neighbours 5 O at 1.60–1.97 Å
O ×4; neighbours 1 V at 1.60 Å, 1 Li at 2.09 Å
O ×4; neighbours 2 V at 1.78–1.93 Å, 2 Li at 2.09 Å
O ×4; neighbours 3 V at 1.90–1.97 Å, 1 Li at 2.43 Å
O ×4; neighbours 1 V at 1.60 Å, 1 Li at 1.97 Å
O ×4; neighbours 3 V at 1.93–1.96 Å, 1 Li at 2.30 Å
Volume 99.2 Å³ per formula unit, formation energy −1887 kJ/mol


Li4V3O8 polymorphs (±10 kJ/mol)

a) P2_1/m, 135.8 Å³ per formula unit, relative energy 0.0 kJ/mol
   Li: 5 to 6 O at 1.93–2.32 Å
   V: 6 O at 1.65–2.23 Å
   O: 1 to 4 V at 1.65–2.23 Å, 1 to 4 Li at 1.93–2.32 Å
b) Cc, 142.6 Å³ per formula unit, relative energy 58.0 kJ/mol
   Li: 4 to 6 O at 1.83–2.22 Å
   V: 6 O at 1.73–2.16 Å, 2 V at 2.75–2.86 Å
   O: 1 to 3 Li at 1.83–2.22 Å, 2 to 3 V at 1.73–2.16 Å
c) P1, 135.1 Å³ per formula unit, relative energy 78.9 kJ/mol
   Li: 6 O at 1.95–2.42 Å
   V: 6 O at 1.73–2.14 Å, 1 to 2 V at 2.85 Å
   O: 2 to 3 V at 1.73–2.14 Å, 3 Li at 1.95–2.42 Å


Li4TV3O8 (R-3m), T = Ti, Cr, Fe, Co and Ni (±3 kJ/mol per atom)

| compound | a (Å) | c (Å) | volume per formula unit (Å³) | T–O distance (Å) | formation energy from the elements (kJ/mol) |
| --- | --- | --- | --- | --- | --- |
| Li4TiV3O8 | 5.801 | 14.533 | 141.2 | 1.99 | -4039 |
| Li4CrV3O8 | 5.812 | 14.397 | 140.4 | 2.00 | -3843 |
| Li4FeV3O8 | 5.825 | 14.439 | 141.4 | 2.03 | -3672 |
| Li4CoV3O8 | 5.796 | 14.422 | 139.9 | 2.06 | -3610 |
| Li4NiV3O8 | 5.778 | 14.410 | 138.9 | 2.05 | -3617 |


LiV9O22 polymorphs (±20 kJ/mol)

1) P2_1/m, 374.5 Å³ per formula unit, energy above the lowest 0.0 kJ/mol; a = 10.045 Å, b = 3.598 Å, c = 21.169 Å, β = 101.7 °
   Li: 5 O at 1.94–2.42 Å
   V: 6 O at 1.57–2.61 Å
   O: 1 to 4 V at 1.57–2.61 Å, 0 to 2 Li at 1.94–2.42 Å

2) P2_1/m, 377.7 Å³ per formula unit, energy above the lowest 30.4 kJ/mol; a = 10.130 Å, b = 3.602 Å, c = 21.172 Å, β = 102.1 °
   Li: 5 O at 1.97–2.25 Å
   V: 6 O at 1.56–2.70 Å
   O: 1 to 4 V at 1.56–2.70 Å, 0 to 3 Li at 1.97–2.25 Å